Crystal structure (computed, machine-learned potential, ±0.03 eV per atom)

### Na2CaTiSiS2O12
Space group Cc (No. 9), 228 atoms in the conventional cell
Cell: a = 15.372 Å, b = 8.707 Å, c = 22.694 Å, β = 94.00 °
Na ×4 at 0.3151 0.2732 0.2199; neighbours 6 O at 2.34–2.49 Å
Na ×4 at 0.4828 0.8539 0.5653; neighbours 6 O at 2.22–2.91 Å
Na ×4 at 0.0296 0.3237 0.9276; neighbours 7 O at 2.33–2.78 Å
Na ×4 at 0.4456 0.4940 0.5062; neighbours 6 O at 2.26–2.86 Å
Na ×4 at 0.1838 0.4132 0.8189; neighbours 6 O at 2.22–3.00 Å
Na ×4 at 0.1893 0.1262 0.1171; neighbours 7 O at 2.23–2.89 Å
Ca ×4 at 0.0208 0.0122 0.3695; neighbours 6 O at 2.23–2.66 Å
Ca ×4 at 0.1495 0.5072 0.6766; neighbours 6 O at 2.17–2.47 Å
Ca ×4 at 0.3314 0.9617 0.0195; neighbours 6 O at 2.20–2.40 Å
Ti ×4 at 0.4897 0.5373 0.6610; neighbours 6 O at 1.79–2.21 Å
Ti ×4 at 0.1993 0.5463 0.9657; neighbours 6 O at 1.81–2.15 Å
Ti ×4 at 0.3506 0.9654 0.3152; neighbours 6 O at 1.77–2.21 Å
Si ×4 at 0.0034 0.6933 0.2683; neighbours 4 O at 1.57–1.72 Å
Si ×4 at 0.3121 0.6504 0.5808; neighbours 4 O at 1.57–1.69 Å
Si ×4 at 0.4885 0.1434 0.9327; neighbours 4 O at 1.58–1.71 Å
S ×4 at 0.3639 0.6302 0.2532; neighbours 4 O at 1.44–1.49 Å
S ×4 at 0.1527 0.1078 0.2535; neighbours 4 O at 1.44–1.48 Å
S ×4 at 0.1590 0.2213 0.5849; neighbours 4 O at 1.44–1.50 Å
S ×4 at 0.0148 0.7250 0.5772; neighbours 4 O at 1.46–1.51 Å
S ×4 at 0.3196 0.7097 0.9085; neighbours 4 O at 1.44–1.51 Å
S ×4 at 0.2162 0.1790 0.9138; neighbours 4 O at 1.43–1.51 Å
O ×4 at 0.0232 0.7787 0.3290; neighbours 1 Si at 1.58 Å, 1 Ca at 2.23 Å, 2 Na at 2.40–3.00 Å
O ×4 at 0.4068 0.5756 0.3077; neighbours 1 S at 1.44 Å, 1 Ca at 2.24 Å
O ×4 at 0.1112 0.1236 0.3083; neighbours 1 S at 1.44 Å, 1 Ca at 2.25 Å
O ×4 at 0.4681 0.6894 0.7108; neighbours 1 Si at 1.72 Å, 1 Ti at 1.79 Å, 1 Na at 2.40 Å
O ×4 at 0.1054 0.0011 0.7125; neighbours 1 S at 1.48 Å, 1 Ti at 2.08 Å, 1 Na at 2.82 Å
O ×4 at 0.4210 0.3861 0.7033; neighbours 1 S at 1.49 Å, 1 Ti at 1.98 Å
O ×4 at 0.2094 0.2909 0.6339; neighbours 1 S at 1.44 Å, 1 Ca at 2.34 Å
O ×4 at 0.0341 0.5785 0.6075; neighbours 1 S at 1.47 Å, 1 Na at 2.29 Å, 1 Ca at 2.37 Å
O ×4 at 0.2471 0.6378 0.6311; neighbours 1 Si at 1.57 Å, 1 Ca at 2.20 Å, 2 Na at 2.25–2.34 Å
O ×4 at 0.1414 0.6658 0.0360; neighbours 1 S at 1.49 Å, 1 Ti at 2.15 Å, 1 Na at 2.58 Å
O ×4 at 0.2742 0.4477 0.0199; neighbours 1 Si at 1.69 Å, 1 Ti at 1.84 Å, 1 Na at 2.72 Å
O ×4 at 0.0675 0.2509 0.0271; neighbours 1 S at 1.46 Å, 3 Na at 2.38–2.89 Å
O ×4 at 0.2746 0.7441 0.9643; neighbours 1 S at 1.51 Å, 1 Ti at 2.08 Å, 1 Ca at 2.40 Å
O ×4 at 0.2890 0.1521 0.9555; neighbours 1 S at 1.43 Å, 1 Ca at 2.27 Å
O ×4 at 0.4554 0.0233 0.9785; neighbours 1 Si at 1.58 Å, 1 Ca at 2.24 Å, 2 Na at 2.26–2.42 Å
O ×4 at 0.3132 0.1582 0.3699; neighbours 1 S at 1.44 Å, 1 Ti at 2.19 Å
O ×4 at 0.4342 0.9027 0.3670; neighbours 1 Si at 1.70 Å, 1 Ti at 1.77 Å
O ×4 at 0.2451 0.8315 0.3528; neighbours 1 S at 1.49 Å, 1 Ti at 2.21 Å, 1 Na at 2.43 Å
O ×4 at 0.4088 0.3382 0.4234; neighbours 1 S at 1.45 Å, 2 Na at 2.33–2.35 Å, 1 Ca at 2.66 Å
O ×4 at 0.4860 0.6772 0.4428; neighbours 1 Si at 1.58 Å, 1 Na at 2.26 Å, 1 Ca at 2.29 Å
O ×4 at 0.1435 0.9234 0.4226; neighbours 1 S at 1.45 Å, 1 Ca at 2.30 Å, 1 Na at 2.78 Å
O ×4 at 0.0716 0.1740 0.6042; neighbours 1 S at 1.50 Å, 1 Ti at 2.21 Å, 1 Na at 2.22 Å
O ×4 at 0.0400 0.8511 0.6205; neighbours 1 S at 1.51 Å, 1 Ti at 2.04 Å, 1 Na at 2.31 Å
O ×4 at 0.4080 0.5644 0.6010; neighbours 1 Si at 1.69 Å, 1 Ti at 1.80 Å, 2 Na at 2.35–2.91 Å
O ×4 at 0.0780 0.4121 0.7473; neighbours 1 Si at 1.57 Å, 1 Ca at 2.17 Å, 1 Na at 2.22 Å
O ×4 at 0.1599 0.7437 0.7243; neighbours 1 S at 1.46 Å, 1 Ca at 2.33 Å, 2 Na at 2.40–2.75 Å
O ×4 at 0.2825 0.4542 0.7411; neighbours 1 S at 1.46 Å, 2 Na at 2.43–2.48 Å, 1 Ca at 2.47 Å
O ×4 at 0.2655 0.5770 0.8870; neighbours 1 S at 1.49 Å, 1 Ti at 2.13 Å, 1 Na at 2.39 Å
O ×4 at 0.1818 0.3407 0.9203; neighbours 1 S at 1.51 Å, 1 Ti at 2.07 Å, 2 Na at 2.36–2.39 Å
O ×4 at 0.0943 0.5877 0.9276; neighbours 1 Si at 1.71 Å, 1 Ti at 1.81 Å, 1 Na at 2.51 Å
O ×4 at 0.2019 0.9143 0.0628; neighbours 1 S at 1.46 Å, 1 Na at 2.23 Å, 1 Ca at 2.32 Å
O ×4 at 0.3374 0.1746 0.0721; neighbours 1 Si at 1.59 Å, 1 Ca at 2.20 Å, 2 Na at 2.26–2.60 Å
O ×4 at 0.4216 0.7620 0.0598; neighbours 1 S at 1.46 Å, 1 Ca at 2.37 Å, 1 Na at 2.58 Å
O ×4 at 0.4097 0.0945 0.2728; neighbours 1 Si at 1.69 Å, 1 Ti at 1.77 Å, 1 Na at 2.40 Å
O ×4 at 0.3458 0.7969 0.2570; neighbours 1 S at 1.48 Å, 1 Ti at 1.97 Å
O ×4 at 0.2425 0.0478 0.2631; neighbours 1 S at 1.48 Å, 1 Ti at 2.10 Å, 1 Na at 2.49 Å
Volume 252.5 Å³ per formula unit, formation energy -45.95 eV per formula unit